# Crystal structures of AgI3O8 (computed, machine-learned potential, ±8 kJ/mol)

A) I-4, 191.0 Å³ per formula unit, energy above the lowest 0.0 kJ/mol
   Ag: 4 O at 2.42–2.48 Å
   I: 4 O at 1.79–2.46 Å
   O: 1 to 2 I at 1.79–2.46 Å, 0 to 2 Ag at 2.42–2.48 Å
B) Pnc2, 191.0 Å³ per formula unit, energy above the lowest 0.0 kJ/mol
   Ag: 4 O at 2.41–2.47 Å
   I: 4 O at 1.79–2.46 Å
   O: 1 to 2 I at 1.79–2.46 Å, 0 to 2 Ag at 2.41–2.47 Å

---

# Crystal structures of AgIO3 (±3 kJ/mol)

A) Pca2_1, 77.8 Å³ per formula unit, relative energy 0.8 kJ/mol; a = 15.061 Å, b = 7.205 Å, c = 5.736 Å
   Ag: 6 O at 2.39–2.76 Å
   I: 3 O at 1.81–1.83 Å
   O: 1 I at 1.81–1.83 Å, 1 to 4 Ag at 2.39–2.76 Å

B) Pbca, 74.6 Å³ per formula unit, relative energy 0.0 kJ/mol; a = 5.784 Å, b = 6.070 Å, c = 16.988 Å
   Ag: 5 O at 2.33–2.59 Å
   I: 3 O at 1.81–1.83 Å
   O: 1 I at 1.81–1.83 Å, 0 to 3 Ag at 2.33–2.59 Å

C) Pnma, 75.2 Å³ per formula unit, relative energy 4.8 kJ/mol; a = 6.436 Å, b = 7.728 Å, c = 6.050 Å
   Ag: 6 O at 2.42–2.52 Å
   I: 3 O at 1.80–1.82 Å
   O: 1 I at 1.80–1.82 Å, 2 Ag at 2.42–2.52 Å

---

# Crystal structures of AgIn2 (±7 meV/atom)

a) I4/mcm, 64.6 Å³ per formula unit, energy above the lowest 0 meV/atom; a = 6.807 Å, c = 5.575 Å
   In (0.655, 0.155, 0.000): 4 Ag at 2.93 Å, 7 In at 2.98–3.50 Å
   Ag (0.000, 0.000, 0.750): 2 Ag at 2.79 Å, 8 In at 2.93 Å
b) I4/mcm, 70.1 Å³ per formula unit, energy above the lowest 145 meV/atom; a = 7.250 Å, c = 5.332 Å
   In (0.149, 0.649, 0.500): 2 Ag at 2.77 Å, 7 In at 3.05–3.43 Å
   Ag (0.500, 0.500, 0.500): 2 Ag at 2.67 Å, 4 In at 2.77 Å

---

# Crystal structures of AgIn3

a) P6_3/mmc, 91.4 Å³ per formula unit, energy above the lowest 20 meV/atom; a = 6.339 Å, c = 5.251 Å
   In (0.340, 0.170, 0.750): 8 In at 3.11–3.23 Å, 4 Ag at 3.17 Å
   Ag (0.667, 0.333, 0.250): 12 In at 3.17 Å

b) I4/mmm, 89.9 Å³ per formula unit, energy above the lowest 0 meV/atom; a = 4.480 Å, c = 8.956 Å
   In (0.500, 0.000, 0.750): 4 Ag at 3.17 Å, 8 In at 3.17 Å
   In (0.000, 0.000, 0.500): 8 In at 3.17 Å, 4 Ag at 3.17 Å
   Ag (0.000, 0.000, 0.000): 12 In at 3.17 Å